## Crystal structures (computed, ±0.03 eV per atom)

BaNiTb2O5
Space group Immm (No. 71), 18 atoms in the conventional cell
Cell: a = 3.775 Å, b = 5.754 Å, c = 11.336 Å
Ba ×2; neighbours 10 O at 2.88–2.93 Å
Tb ×4; neighbours 7 O at 2.26–2.42 Å
Ni ×2; neighbours 6 O at 1.89–2.17 Å
O ×2; neighbours 2 Ni at 1.89 Å, 2 Tb at 2.30 Å, 2 Ba at 2.88 Å
O ×8; neighbours 1 Ni at 2.17 Å, 3 Tb at 2.26–2.42 Å, 2 Ba at 2.93 Å
Volume 123.1 Å³ per formula unit, formation energy -27.88 eV per formula unit

Tl2Ba2Ni3O10
Space group Pm (No. 6), 17 atoms in the conventional cell
Cell: a = 3.713 Å, b = 3.610 Å, c = 17.828 Å, β = 93.44 °
Ba ×1; neighbours 9 O at 2.52–3.15 Å
Ba ×1; neighbours 10 O at 2.76–3.64 Å
Tl ×1; neighbours 6 O at 2.00–2.60 Å
Tl ×1; neighbours 6 O at 1.97–2.61 Å
Ni ×1; neighbours 4 O at 1.74–1.86 Å
Ni ×1; neighbours 5 O at 1.84–1.93 Å
Ni ×1; neighbours 6 O at 1.84–1.91 Å
O ×1; neighbours 3 Ni at 1.86–1.91 Å, 1 Ba at 2.99 Å
O ×1; neighbours 1 Tl at 1.97 Å, 4 Ba at 2.92 Å
O ×1; neighbours 1 Ni at 1.74 Å, 4 Ba at 2.76–2.88 Å
O ×1; neighbours 5 Tl at 2.03–2.61 Å, 1 Ba at 3.64 Å
O ×1; neighbours 3 Ni at 1.84–1.88 Å
O ×1; neighbours 3 Ni at 1.87–1.90 Å, 2 Ba at 3.15 Å
O ×1; neighbours 1 Tl at 2.00 Å, 4 Ba at 2.74 Å
O ×1; neighbours 2 Ni at 1.93 Å, 2 Ba at 2.52 Å
O ×1; neighbours 5 Tl at 2.09–2.60 Å, 1 Ba at 3.15 Å
O ×1; neighbours 3 Ni at 1.78–1.84 Å
Volume 238.5 Å³ per formula unit, formation energy -21.49 eV per formula unit

TlBa2Ni2YO7
Space group Pmm2 (No. 25), 13 atoms in the conventional cell
Cell: a = 3.764 Å, b = 12.749 Å, c = 3.780 Å
Ba ×2; neighbours 9 O at 2.66–2.98 Å
Y ×1; neighbours 8 O at 2.37 Å
Tl ×1; neighbours 6 O at 2.09–3.08 Å
Ni ×2; neighbours 4 O at 1.89 Å
O ×2; neighbours 1 Tl at 2.09 Å, 4 Ba at 2.70–2.76 Å
O ×2; neighbours 2 Ni at 1.90 Å, 2 Y at 2.37 Å, 2 Ba at 2.97 Å
O ×2; neighbours 2 Ni at 1.89 Å, 2 Y at 2.37 Å, 2 Ba at 2.97 Å
O ×1; neighbours 4 Tl at 2.31–3.08 Å, 2 Ba at 2.66 Å
Volume 181.4 Å³ per formula unit, formation energy -28.76 eV per formula unit

Tl2Ba2Zn3Ni4O12
Space group Imm2 (No. 44), 46 atoms in the conventional cell
Cell: a = 3.475 Å, b = 3.634 Å, c = 48.547 Å
Ba ×2; neighbours 7 O at 2.53–3.32 Å
Ba ×2; neighbours 7 O at 2.50–3.40 Å
Tl ×2; neighbours 6 O at 2.02–2.53 Å
Tl ×2; neighbours 6 O at 2.00–2.53 Å
Zn ×2; neighbours 4 O at 1.99–2.02 Å
Zn ×2; neighbours 4 O at 1.99–2.02 Å
Zn ×2; neighbours 4 O at 2.01 Å
Ni ×2; neighbours 4 O at 1.95–1.99 Å
Ni ×2; neighbours 4 O at 1.95 Å
Ni ×2; neighbours 4 O at 1.97 Å
Ni ×2; neighbours 4 O at 1.96–1.99 Å
O ×2; neighbours 2 Ni at 1.96 Å, 2 Ba at 2.50 Å
O ×2; neighbours 2 Ni at 1.99 Å, 2 Zn at 2.01 Å
O ×2; neighbours 5 Tl at 2.11–2.53 Å, 1 Ba at 3.32 Å
O ×2; neighbours 2 Ni at 1.96 Å, 2 Zn at 2.01 Å
O ×2; neighbours 5 Tl at 2.09–2.53 Å, 1 Ba at 3.40 Å
O ×2; neighbours 2 Ni at 1.97 Å, 2 Ba at 2.53 Å
O ×2; neighbours 2 Ni at 1.97 Å, 2 Zn at 1.99 Å
O ×2; neighbours 1 Tl at 2.00 Å, 4 Ba at 2.73 Å
O ×2; neighbours 2 Ni at 1.95 Å, 2 Zn at 1.99 Å
O ×2; neighbours 2 Ni at 1.95 Å, 2 Zn at 2.02 Å
O ×2; neighbours 2 Ni at 1.99 Å, 2 Zn at 2.02 Å
O ×2; neighbours 1 Tl at 2.02 Å, 4 Ba at 2.71 Å
Volume 306.5 Å³ per formula unit, formation energy -33.62 eV per formula unit

## Crystal structure (±0.03 eV/atom)

### BaNiTm2O5
Space group Pnma (No. 62), 36 atoms in the conventional cell
Cell: a = 12.136 Å, b = 5.631 Å, c = 6.930 Å
Ba ×4 at 0.4037 0.7500 0.9217
Tm ×4 at 0.7919 0.7500 0.1244
Tm ×4 at 0.5742 0.7500 0.4008
Ni ×4 at 0.1562 0.7500 0.6946
O ×8 at 0.9358 0.4966 0.1700
O ×8 at 0.7253 0.9998 0.3657
O ×4 at 0.6042 0.7500 0.0769
Volume 118.4 Å³ per formula unit, formation energy -3.154 eV/atom